## Crystal structures of BaCeEuSbO6 (calculated, machine-learned potential, ±7 meV/atom)

a) P-1, 151.9 Å³ per formula unit, energy above the lowest 0 meV/atom
   Ba: 12 O at 2.69–3.60 Å
   Ce: 6 O at 2.32–2.35 Å
   Eu: 8 O at 2.56–3.17 Å
   Sb: 6 O at 1.98–2.00 Å
   O: 1 Sb at 1.98–2.00 Å, 1 Ce at 2.32–2.35 Å, 1 to 2 Eu at 2.56–3.17 Å, 2 Ba at 2.69–3.60 Å

b) P222, 152.5 Å³ per formula unit, energy above the lowest 9 meV/atom
   Ba: 12 O at 2.71–3.46 Å
   Ce: 6 O at 2.31–2.36 Å
   Eu: 8 to 12 O at 2.55–3.30 Å
   Sb: 6 O at 1.98–2.00 Å
   O: 1 Sb at 1.98–2.00 Å, 1 Ce at 2.31–2.36 Å, 1 to 2 Eu at 2.55–3.30 Å, 1 to 3 Ba at 2.71–3.46 Å

c) F-43m, 154.6 Å³ per formula unit, energy above the lowest 43 meV/atom
   Ba: 12 O at 3.02 Å
   Ce: 6 O at 2.29 Å
   Eu: 12 O at 3.02 Å
   Sb: 6 O at 1.97 Å
   O: 1 Sb at 1.97 Å, 1 Ce at 2.29 Å, 2 Eu at 3.02 Å, 2 Ba at 3.02 Å

* * *

## Crystal structures of BaCeEuWO6 (±1.5 kcal/mol)

A) P1, 150.4 Å³ per formula unit, energy above the lowest 0.5 kcal/mol; a = 8.379 Å, b = 8.423 Å, c = 8.524 Å, α = 90.3 °, β = 90.7 °, γ = 90.1 °
   Ba: 12 O at 2.63–3.63 Å
   Ce: 6 O at 2.28–2.41 Å
   Eu: 6 to 10 O at 2.49–3.29 Å
   W: 6 O at 1.92–2.03 Å
   O: 1 W at 1.92–2.03 Å, 1 Ce at 2.28–2.41 Å, 1 to 3 Ba at 2.63–3.63 Å, 0 to 2 Eu at 2.49–3.29 Å
B) P-1, 150.1 Å³ per formula unit, energy above the lowest 0.0 kcal/mol; a = 5.993 Å, b = 5.995 Å, c = 8.356 Å, α = 89.0 °, β = 89.5 °, γ = 89.5 °
   Ba: 12 O at 2.66–3.62 Å
   Ce: 6 O at 2.31–2.37 Å
   Eu: 8 O at 2.54–3.24 Å
   W: 6 O at 1.93–2.01 Å
   O: 1 W at 1.93–2.01 Å, 1 Ce at 2.31–2.37 Å, 1 to 2 Eu at 2.54–3.24 Å, 2 Ba at 2.66–3.62 Å
C) F-43m, 152.9 Å³ per formula unit, energy above the lowest 10.6 kcal/mol; a = 8.489 Å
   Ba: 12 O at 3.01 Å
   Ce: 6 O at 2.29 Å
   Eu: 12 O at 3.01 Å
   W: 6 O at 1.96 Å
   O: 1 W at 1.96 Å, 1 Ce at 2.29 Å, 2 Eu at 3.01 Å, 2 Ba at 3.01 Å

* * *

## Crystal structures of BaCeInNbO6 (±7 meV/atom)

1) P4_2/mmc, 150.6 Å³ per formula unit, energy above the lowest 0 meV/atom; a = 5.970 Å, c = 8.453 Å
   Ba (0.500, 0.500, 0.750): 12 O at 2.93–2.99 Å
   Ce (0.000, 0.500, 0.500): 6 O at 2.23 Å
   Nb (0.000, 0.500, 0.000): 6 O at 1.99 Å
   In (0.000, 0.000, 0.250): no near neighbours
   O (0.246, 0.726, 0.000): 1 Nb at 1.99 Å, 1 Ce at 2.23 Å, 2 Ba at 2.93 Å
   O (0.000, 0.500, 0.765): 1 Nb at 1.99 Å, 1 Ce at 2.24 Å, 2 Ba at 2.99 Å
2) F-43m, 150.5 Å³ per formula unit, energy above the lowest 8 meV/atom; a = 8.444 Å
   Ba (0.000, 0.000, 0.000): 12 O at 2.99 Å
   Ce (0.250, 0.250, 0.750): 6 O at 2.23 Å
   Nb (0.250, 0.250, 0.250): 6 O at 1.99 Å
   In (0.500, 0.000, 0.000): no near neighbours
   O (0.014, 0.750, 0.750): 1 Nb at 1.99 Å, 1 Ce at 2.23 Å, 2 Ba at 2.99 Å